Relaxed crystal structure (computed, from a machine-learned potential, ±0.03 eV/atom)

### Hf2N2O
Space group C2/m (No. 12), 30 atoms in the conventional cell
Cell: a = 13.560 Å, b = 3.251 Å, c = 8.158 Å, β = 100.36 °
Hf ×4 at 0.0310 0.0000 0.3081
Hf ×4 at 0.1305 0.5000 0.9748
Hf ×4 at 0.1943 0.5000 0.6309
N ×4 at 0.0358 0.5000 0.1563
N ×4 at 0.1719 0.0000 0.4632
N ×4 at 0.1269 0.0000 0.7842
O ×4 at 0.2109 0.0000 0.1164
O ×2 at 0.0000 0.5000 0.5000
Volume 59.0 Å³ per formula unit, formation energy -2.339 eV/atom